## Mixtures of solids and their lowest-energy products at 0 K (calculated)

5 Cs2Te + Tl2Te ⟶ 2 Tl + 2 Cs5Te3   -15 ± 70 kJ/mol
MoF6 + CsF ⟶ CsMoF7   -104 ± 6 kJ/mol
ScN + Ca3N2: no products of lower energy found
RuBr3 + 3 Li ⟶ Ru + 3 LiBr   -896 ± 13 kJ/mol
TiI4 + 4 Cs ⟶ Ti + 4 CsI   -1005 ± 17 kJ/mol
2 AcBr3 + 3 Sr ⟶ 2 Ac + 3 SrBr2   -289 ± 20 kJ/mol
Cr2O3 + 2 Pr ⟶ 2 Cr + Pr2O3   -664 ± 13 kJ/mol
CeI3 + TaI5: no products of lower energy found